# Crystal structures (computed, ±3 kJ/mol per atom)

### Li4Co2MnO7
Space group P1 (No. 1), 28 atoms in the conventional cell
Cell: a = 2.822 Å, b = 4.955 Å, c = 16.951 Å, α = 84.33 °, β = 89.52 °, γ = 74.23 °
Li ×1 at 0.7242 0.5792 0.9294; neighbours 6 O at 1.99–2.12 Å
Li ×1 at 0.1534 0.7216 0.7879; neighbours 6 O at 1.99–2.16 Å
Li ×1 at 0.5562 0.8537 0.6387; neighbours 6 O at 2.00–2.16 Å
Li ×1 at 0.9840 0.0001 0.4967; neighbours 6 O at 2.05–2.15 Å
Li ×1 at 0.4272 0.1334 0.3549; neighbours 6 O at 1.95–2.13 Å
Li ×1 at 0.8626 0.2714 0.2117; neighbours 6 O at 2.00–2.17 Å
Li ×1 at 0.2948 0.4380 0.0822; neighbours 6 O at 1.97–2.29 Å
Li ×1 at 0.5733 0.8609 0.1457; neighbours 6 O at 1.97–2.09 Å
Mn ×1 at 0.0037 0.0112 0.0052; neighbours 6 O at 1.76–2.03 Å
Mn ×1 at 0.8551 0.2875 0.7132; neighbours 6 O at 1.89–2.09 Å
Co ×1 at 0.4475 0.1440 0.8575; neighbours 6 O at 1.90–1.94 Å
Co ×1 at 0.2643 0.4295 0.5690; neighbours 6 O at 1.90–1.94 Å
Co ×1 at 0.7063 0.5666 0.4277; neighbours 6 O at 1.89–1.93 Å
Co ×1 at 0.1471 0.7030 0.2835; neighbours 6 O at 1.78–1.97 Å
O ×1 at 0.3832 0.2642 0.9613; neighbours 1 Co at 1.90 Å, 2 Mn at 1.95 Å, 3 Li at 2.07–2.29 Å
O ×1 at 0.8234 0.4021 0.8217; neighbours 2 Co at 1.92 Å, 1 Mn at 1.97 Å, 3 Li at 2.08–2.15 Å
O ×1 at 0.1765 0.5605 0.6736; neighbours 2 Mn at 1.89–2.09 Å, 1 Co at 1.94 Å, 3 Li at 2.00–2.16 Å
O ×1 at 0.6462 0.6798 0.5329; neighbours 3 Co at 1.91 Å, 3 Li at 2.05–2.15 Å
O ×1 at 0.0873 0.8180 0.3921; neighbours 3 Co at 1.91–1.97 Å, 3 Li at 2.05–2.13 Å
O ×1 at 0.5280 0.9566 0.2562; neighbours 2 Co at 1.88 Å, 4 Li at 1.95–2.17 Å
O ×1 at 0.9331 0.1492 0.0980; neighbours 1 Mn at 1.76 Å, 5 Li at 1.97–2.09 Å
O ×1 at 0.0656 0.8941 0.8936; neighbours 2 Co at 1.91 Å, 1 Mn at 2.03 Å, 3 Li at 2.04–2.12 Å
O ×1 at 0.5337 0.0144 0.7532; neighbours 2 Mn at 1.89–2.09 Å, 1 Co at 1.93 Å, 3 Li at 1.99–2.16 Å
O ×1 at 0.8883 0.1714 0.6049; neighbours 2 Co at 1.92 Å, 1 Mn at 1.97 Å, 3 Li at 2.07–2.14 Å
O ×1 at 0.3269 0.3131 0.4650; neighbours 3 Co at 1.90–1.93 Å, 3 Li at 2.07–2.13 Å
O ×1 at 0.7657 0.4522 0.3241; neighbours 3 Co at 1.89–1.93 Å, 3 Li at 2.08–2.17 Å
O ×1 at 0.2174 0.5692 0.1892; neighbours 1 Co at 1.78 Å, 5 Li at 1.98–2.08 Å
O ×1 at 0.6252 0.7552 0.0310; neighbours 2 Mn at 1.89 Å, 4 Li at 1.99–2.22 Å
Volume 113.5 Å³ per formula unit, formation energy -2547 kJ/mol

### Li9Co5Mn2O16
Space group P1 (No. 1), 32 atoms in the conventional cell
Cell: a = 4.854 Å, b = 5.686 Å, c = 9.774 Å, α = 89.04 °, β = 80.46 °, γ = 73.41 °
Li ×1 at 0.9873 0.7575 0.7563; neighbours 6 O at 1.97–2.17 Å
Li ×1 at 0.4994 0.1230 0.3702; neighbours 6 O at 2.04–2.11 Å
Li ×1 at 0.0013 0.9968 0.4993; neighbours 6 O at 1.99–2.10 Å
Li ×1 at 0.4943 0.3718 0.1175; neighbours 6 O at 2.04–2.16 Å
Li ×1 at 0.9996 0.2518 0.2474; neighbours 6 O at 1.96–2.11 Å
Li ×1 at 0.5091 0.6252 0.8796; neighbours 6 O at 2.06–2.14 Å
Li ×1 at 0.0094 0.4944 0.9969; neighbours 6 O at 1.98–2.15 Å
Li ×1 at 0.4967 0.8790 0.6340; neighbours 6 O at 2.03–2.18 Å
Li ×1 at 0.4998 0.1237 0.8774; neighbours 6 O at 2.00–2.05 Å
Mn ×1 at 0.0007 0.0033 0.9966; neighbours 6 O at 1.86–1.95 Å
Mn ×1 at 0.4990 0.3717 0.6289; neighbours 6 O at 1.84–1.96 Å
Co ×1 at 0.0002 0.7498 0.2497; neighbours 6 O at 1.90–1.92 Å
Co ×1 at 0.9997 0.5009 0.4992; neighbours 6 O at 1.90–1.93 Å
Co ×1 at 0.5007 0.8755 0.1245; neighbours 6 O at 1.90–1.93 Å
Co ×1 at 0.9997 0.2488 0.7510; neighbours 6 O at 1.90–1.94 Å
Co ×1 at 0.5002 0.6256 0.3742; neighbours 6 O at 1.89–1.92 Å
O ×1 at 0.7554 0.8219 0.9506; neighbours 1 Mn at 1.89 Å, 1 Co at 1.90 Å, 4 Li at 2.01–2.06 Å
O ×1 at 0.2431 0.2097 0.5692; neighbours 1 Mn at 1.91 Å, 2 Co at 1.93 Å, 3 Li at 2.09–2.11 Å
O ×1 at 0.7471 0.0868 0.6836; neighbours 1 Mn at 1.85 Å, 1 Co at 1.93 Å, 4 Li at 1.99–2.09 Å
O ×1 at 0.2382 0.4625 0.3215; neighbours 3 Co at 1.90 Å, 3 Li at 2.08–2.15 Å
O ×1 at 0.7402 0.3352 0.4442; neighbours 2 Co at 1.92 Å, 1 Mn at 1.96 Å, 3 Li at 2.10 Å
O ×1 at 0.2435 0.7090 0.0700; neighbours 2 Co at 1.91 Å, 1 Mn at 1.95 Å, 3 Li at 2.05–2.09 Å
O ×1 at 0.7391 0.5872 0.1971; neighbours 3 Co at 1.89–1.92 Å, 3 Li at 2.07–2.16 Å
O ×1 at 0.2228 0.9526 0.8190; neighbours 1 Mn at 1.86 Å, 1 Co at 1.90 Å, 4 Li at 1.97–2.12 Å
O ×1 at 0.2605 0.6651 0.5538; neighbours 2 Co at 1.92 Å, 1 Mn at 1.95 Å, 3 Li at 2.06–2.17 Å
O ×1 at 0.7581 0.0411 0.1802; neighbours 2 Co at 1.91 Å, 1 Mn at 1.95 Å, 3 Li at 2.04–2.10 Å
O ×1 at 0.2604 0.9131 0.3053; neighbours 3 Co at 1.90–1.93 Å, 3 Li at 2.06–2.11 Å
O ×1 at 0.7778 0.2951 0.9332; neighbours 1 Mn at 1.86 Å, 1 Co at 1.90 Å, 4 Li at 1.98–2.07 Å
O ×1 at 0.2456 0.1648 0.0642; neighbours 1 Mn at 1.90 Å, 1 Co at 1.91 Å, 4 Li at 1.96–2.06 Å
O ×1 at 0.7558 0.5414 0.6795; neighbours 1 Mn at 1.91 Å, 2 Co at 1.93 Å, 3 Li at 2.06–2.11 Å
O ×1 at 0.2532 0.4285 0.7973; neighbours 1 Mn at 1.84 Å, 1 Co at 1.92 Å, 4 Li at 2.02–2.14 Å
O ×1 at 0.7618 0.7872 0.4286; neighbours 3 Co at 1.90 Å, 3 Li at 2.08–2.18 Å
Volume 254.8 Å³ per formula unit, formation energy -5928 kJ/mol